Relaxed crystal structures (calculated, from a machine-learned potential, ±0.05 eV/atom)

CuSnO6
Space group P-4n2 (No. 118), 32 atoms in the conventional cell
Cell: a = 8.128 Å, c = 6.320 Å
Cu ×4 at 0.6581 0.1581 0.7500; neighbours 4 O at 1.83–2.15 Å
Sn ×4 at 0.3102 0.8102 0.2500; neighbours 6 O at 1.88–2.38 Å
O ×8 at 0.9337 0.2330 0.9039; neighbours 1 O at 1.32 Å, 1 Sn at 2.38 Å
O ×8 at 0.4362 0.2552 0.6118; neighbours 1 O at 1.32 Å, 1 Cu at 2.15 Å, 1 Sn at 2.23 Å
O ×8 at 0.7253 0.0678 0.4987; neighbours 1 Cu at 1.83 Å, 1 Sn at 1.88 Å
Volume 104.4 Å³ per formula unit, formation energy −0.427 eV/atom

---

Mo3Te2S4
Space group P-6m2 (No. 187), 9 atoms in the conventional cell
Cell: a = 3.261 Å, c = 29.063 Å
Te ×2 at 0.6667 0.3333 0.0655; neighbours 3 Mo at 2.68 Å, 6 Te at 3.26 Å
Mo ×2 at 0.6667 0.3333 0.7720; neighbours 6 S at 2.42 Å
Mo ×1 at 0.0000 0.0000 0.0000; neighbours 6 Te at 2.68 Å, 6 Mo at 3.26 Å
S ×2 at 0.0000 0.0000 0.7195; neighbours 3 Mo at 2.42 Å
S ×2 at 0.0000 0.0000 0.1754; neighbours 3 Mo at 2.43 Å
Volume 267.7 Å³ per formula unit, formation energy −0.655 eV/atom

---

Li2Mn3OF6
Space group P-1 (No. 2), 24 atoms in the conventional cell
Cell: a = 5.913 Å, b = 6.566 Å, c = 8.091 Å, α = 68.63 °, β = 72.57 °, γ = 84.27 °
Li ×2 at 0.2993 0.8647 0.4866; neighbours 4 F at 1.88–1.94 Å
Li ×2 at 0.1003 0.3219 0.0664; neighbours 2 O at 1.98–2.08 Å, 3 F at 2.04–2.15 Å
Mn ×2 at 0.7608 0.5620 0.6581; neighbours 1 O at 2.06 Å, 5 F at 2.10–2.20 Å
Mn ×2 at 0.6267 0.2493 0.0654; neighbours 1 O at 2.04 Å, 5 F at 2.08–2.23 Å
Mn ×2 at 0.9085 0.8222 0.2266; neighbours 1 O at 2.02 Å, 5 F at 2.10–2.31 Å
O ×2 at 0.9188 0.4138 0.8669; neighbours 2 Li at 1.98–2.08 Å, 3 Mn at 2.02–2.06 Å
F ×2 at 0.0895 0.7054 0.4436; neighbours 1 Li at 1.88 Å, 3 Mn at 2.19 Å
F ×2 at 0.4350 0.4421 0.8729; neighbours 1 Li at 2.13 Å, 3 Mn at 2.16–2.23 Å
F ×2 at 0.5990 0.7247 0.4476; neighbours 1 Li at 1.91 Å, 2 Mn at 2.10 Å
F ×2 at 0.7729 0.9687 0.9955; neighbours 3 Mn at 2.12–2.31 Å, 1 Li at 2.15 Å
F ×2 at 0.1717 0.8706 0.7347; neighbours 2 Li at 1.94–2.04 Å, 2 Mn at 2.14–2.17 Å
F ×2 at 0.3216 0.1429 0.2837; neighbours 1 Li at 1.94 Å, 2 Mn at 2.08–2.13 Å
Volume 139.5 Å³ per formula unit, formation energy −2.805 eV/atom

---

YZr9O20
Space group P1 (No. 1), 30 atoms in the conventional cell
Cell: a = 6.348 Å, b = 7.283 Å, c = 7.994 Å, α = 77.33 °, β = 75.31 °, γ = 72.68 °
Y ×1 at 0.1972 0.2994 0.5994; neighbours 8 O at 2.21–2.42 Å
Zr ×1 at 0.0054 0.9892 0.9911; neighbours 8 O at 2.07–2.38 Å
Zr ×1 at 0.4025 0.5981 0.2019; neighbours 8 O at 2.06–2.45 Å
Zr ×1 at 0.0043 0.5062 0.0044; neighbours 8 O at 2.08–2.46 Å
Zr ×1 at 0.7912 0.2007 0.4154; neighbours 8 O at 2.08–2.41 Å
Zr ×1 at 0.4246 0.0936 0.1948; neighbours 8 O at 2.06–2.59 Å
Zr ×1 at 0.2020 0.7947 0.5910; neighbours 8 O at 2.07–2.47 Å
Zr ×1 at 0.8022 0.6987 0.4047; neighbours 8 O at 2.07–2.46 Å
Zr ×1 at 0.5931 0.3999 0.8074; neighbours 8 O at 2.09–2.40 Å
Zr ×1 at 0.5992 0.9000 0.7994; neighbours 8 O at 2.07–2.41 Å
O ×1 at 0.3649 0.9281 0.0382; neighbours 4 Zr at 2.08–2.45 Å
O ×1 at 0.7791 0.5178 0.2452; neighbours 4 Zr at 2.08–2.40 Å
O ×1 at 0.3267 0.3762 0.0579; neighbours 4 Zr at 2.09–2.39 Å
O ×1 at 0.0111 0.1921 0.1535; neighbours 4 Zr at 2.18–2.59 Å
O ×1 at 0.1574 0.1186 0.4100; neighbours 3 Zr at 2.08–2.46 Å, 1 Y at 2.31 Å
O ×1 at 0.4344 0.7841 0.3548; neighbours 4 Zr at 2.08–2.34 Å
O ×1 at 0.7367 0.9763 0.2597; neighbours 4 Zr at 2.06–2.41 Å
O ×1 at 0.5751 0.7179 0.6407; neighbours 4 Zr at 2.07–2.39 Å
O ×1 at 0.0881 0.7118 0.1327; neighbours 4 Zr at 2.08–2.46 Å
O ×1 at 0.8209 0.3868 0.5669; neighbours 3 Zr at 2.08–2.34 Å, 1 Y at 2.35 Å
O ×1 at 0.1274 0.5987 0.4483; neighbours 3 Zr at 2.07–2.28 Å, 1 Y at 2.22 Å
O ×1 at 0.9648 0.3089 0.8696; neighbours 3 Zr at 2.08–2.40 Å, 1 Y at 2.29 Å
O ×1 at 0.4832 0.3132 0.3354; neighbours 3 Zr at 2.09–2.31 Å, 1 Y at 2.42 Å
O ×1 at 0.2208 0.9798 0.7489; neighbours 3 Zr at 2.07–2.41 Å, 1 Y at 2.35 Å
O ×1 at 0.5373 0.1809 0.6619; neighbours 3 Zr at 2.07–2.32 Å, 1 Y at 2.21 Å
O ×1 at 0.8720 0.9159 0.5506; neighbours 4 Zr at 2.10–2.35 Å
O ×1 at 0.6155 0.5898 0.9596; neighbours 4 Zr at 2.06–2.46 Å
O ×1 at 0.9157 0.7848 0.8655; neighbours 4 Zr at 2.08–2.47 Å
O ×1 at 0.2711 0.5242 0.7460; neighbours 3 Zr at 2.07–2.32 Å, 1 Y at 2.42 Å
O ×1 at 0.6764 0.1140 0.9453; neighbours 4 Zr at 2.11–2.36 Å
Volume 337.1 Å³ per formula unit, formation energy −3.694 eV/atom

---

Mn16Bi16O45
Space group P1 (No. 1), 154 atoms in the conventional cell
Cell: a = 13.699 Å, b = 13.711 Å, c = 13.716 Å, α = 109.56 °, β = 109.42 °, γ = 109.35 °
Mn: neighbours 5 to 6 O at 1.88–2.34 Å
Bi: neighbours 4 to 7 O at 2.10–2.92 Å
O: neighbours 2 Mn at 1.88–2.34 Å, 1 to 4 Bi at 2.10–2.92 Å
Volume 992.6 Å³ per formula unit, formation energy −1.594 eV/atom

---

W2TcC
Space group P3m1 (No. 156), 8 atoms in the conventional cell
Cell: a = 2.966 Å, c = 13.684 Å
Tc ×1 at 0.6667 0.3333 0.4113; neighbours 6 W at 2.70–2.77 Å, 6 Tc at 2.97 Å
Tc ×1 at 0.6667 0.3333 0.0923; neighbours 3 C at 2.07 Å, 6 W at 2.85–2.95 Å, 6 Tc at 2.97 Å
W ×1 at 0.3333 0.6667 0.9170; neighbours 3 C at 2.12 Å, 9 W at 2.86–2.97 Å, 3 Tc at 2.95 Å
W ×1 at 0.3333 0.6667 0.5707; neighbours 3 C at 2.10 Å, 3 Tc at 2.77 Å, 9 W at 2.97–2.98 Å
W ×1 at 0.3333 0.6667 0.2585; neighbours 6 Tc at 2.70–2.85 Å, 6 W at 2.97 Å
W ×1 at 0.6667 0.3333 0.7493; neighbours 3 C at 2.10 Å, 12 W at 2.86–2.98 Å
C ×1 at 0.0000 0.0000 0.0078; neighbours 3 Tc at 2.07 Å, 3 W at 2.12 Å
C ×1 at 0.0000 0.0000 0.6598; neighbours 6 W at 2.10 Å
Volume 52.1 Å³ per formula unit, formation energy 0.161 eV/atom


Relaxed crystal structure (±3 kJ/mol per atom)

### LaTiO3
Space group Pm-3m (No. 221), 5 atoms in the conventional cell
Cell: a = 3.918 Å
La ×1 at 0.5000 0.5000 0.5000; neighbours 12 O at 2.77 Å
Ti ×1 at 0.0000 0.0000 0.0000; neighbours 6 O at 1.96 Å
O ×3 at 0.5000 0.0000 0.0000; neighbours 2 Ti at 1.96 Å, 4 La at 2.77 Å
Volume 60.1 Å³ per formula unit, formation energy -1670 kJ/mol